# Solid-state reactions, energies at 0 K (calculated)

K2Se + MgTe = K2Te + MgSe   -0.61 ± 0.15 eV
Li2Te + MgO = Li2O + MgTe   1.48 ± 0.15 eV
2 Ag2Se + ZrI4 = 4 AgI + ZrSe2   -1.12 ± 0.3 eV
3 KI + ScF3 = 3 KF + ScI3   4.49 ± 0.07 eV
3 MgTe + 2 LaN = Mg3N2 + La2Te3   -1.58 ± 0.3 eV
2 BeBr2 + ZrCl4 = 2 BeCl2 + ZrBr4   -0.02 ± 0.08 eV
Rb2S + BeCl2 = 2 RbCl + BeS   -2.88 ± 0.14 eV
3 CaCl2 + Zn3N2 = Ca3N2 + 3 ZnCl2   7.87 ± 0.5 eV
6 NaI + Y2Se3 = 3 Na2Se + 2 YI3   4.51 ± 0.5 eV
3 CaCl2 + Gd2Te3 = 3 CaTe + 2 GdCl3   0.68 ± 0.4 eV

# K2LiH2Se2O6 polymorphs (±7 meV/atom)

a) P1, 204.7 Å³ per formula unit, energy above the lowest 88 meV/atom; a = 5.560 Å, b = 5.994 Å, c = 7.288 Å, α = 107.1 °, β = 99.6 °, γ = 111.9 °
   K: 5 to 8 O at 2.57–3.49 Å
   Li: 4 O at 1.83–2.03 Å
   H: 1 O at 0.96–0.99 Å
   Se: 2 to 3 O at 1.65–1.79 Å
   O: 0 to 1 H at 0.96–0.99 Å, 0 to 1 Se at 1.65–1.79 Å, 2 to 3 K at 2.57–3.49 Å, 0 to 1 Li at 1.83–2.03 Å

b) P1, 211.0 Å³ per formula unit, energy above the lowest 0 meV/atom; a = 4.930 Å, b = 4.975 Å, c = 8.829 Å, α = 84.8 °, β = 78.1 °, γ = 89.8 °
   K: 6 to 7 O at 2.60–3.27 Å
   Li: 4 O at 1.90–1.97 Å
   H: 1 O at 0.98 Å
   Se: 2 to 3 O at 1.67–1.70 Å
   O: 0 to 2 H at 0.98 Å, 0 to 1 Li at 1.90–1.97 Å, 1 to 3 K at 2.60–3.27 Å, 0 to 1 Se at 1.67–1.70 Å

c) P1, 207.3 Å³ per formula unit, energy above the lowest 90 meV/atom; a = 5.789 Å, b = 6.590 Å, c = 6.824 Å, α = 61.4 °, β = 65.1 °, γ = 76.4 °
   K: 6 to 7 O at 2.49–3.38 Å
   Li: 4 O at 1.86–2.01 Å
   H: 1 O at 0.96–0.99 Å
   Se: 2 to 3 O at 1.65–1.80 Å
   O: 0 to 1 H at 0.96–0.99 Å, 0 to 1 Li at 1.86–2.01 Å, 1 to 3 K at 2.49–3.38 Å, 0 to 1 Se at 1.65–1.80 Å

d) P1, 202.3 Å³ per formula unit, energy above the lowest 103 meV/atom; a = 4.961 Å, b = 6.615 Å, c = 7.252 Å, α = 65.8 °, β = 70.4 °, γ = 74.8 °
   K: 6 to 8 O at 2.62–3.40 Å
   Li: 3 O at 1.80–1.92 Å
   H: 1 O at 0.96–1.00 Å
   Se: 2 to 3 O at 1.65–1.82 Å
   O: 0 to 1 H at 0.96–1.00 Å, 0 to 1 Se at 1.65–1.82 Å, 1 to 3 K at 2.62–3.40 Å, 0 to 1 Li at 1.80–1.92 Å

# K2CoH12Se2O14 polymorphs (±20 kJ/mol)

1) P-1, 381.3 Å³ per formula unit, relative energy 706.8 kJ/mol; a = 7.469 Å, b = 8.436 Å, c = 12.500 Å, α = 87.3 °, β = 90.0 °, γ = 75.8 °
   K: 8 to 9 O at 2.65–3.47 Å
   Co: 4 O at 1.74 Å
   H: 1 O at 0.97–1.01 Å
   Se: 3 O at 1.61–1.79 Å
   O: 0 to 1 Se at 1.61–1.79 Å, 0 to 2 K at 2.65–3.47 Å, 0 to 2 H at 0.97–1.01 Å, 0 to 1 Co at 1.74 Å
2) P2_1/c, 338.6 Å³ per formula unit, relative energy 0.0 kJ/mol; a = 6.233 Å, b = 12.236 Å, c = 9.139 Å, β = 103.7 °
   K: 8 O at 2.72–3.45 Å
   Co: 6 O at 2.02–2.13 Å
   H: 1 O at 0.98 Å
   Se: 4 O at 1.63 Å
   O: 0 to 1 Se at 1.63 Å, 0 to 2 K at 2.72–3.45 Å, 0 to 2 H at 0.98 Å, 0 to 1 Co at 2.02–2.13 Å

# Mixtures of solids and their lowest-energy products at 0 K

2 K2Se + 6 GeSe = 3 Ge + K2Ge2Se5 + K2GeSe3   -259 ± 70 kJ/mol
2 TlCl + Eu = 2 Tl + EuCl2   -420 ± 10 kJ/mol

# KLiNi2H3Se2O10 polymorphs (±12 kJ/mol)

a) P1, 206.7 Å³ per formula unit, relative energy 54.8 kJ/mol; a = 5.530 Å, b = 5.760 Å, c = 7.681 Å, α = 110.4 °, β = 94.2 °, γ = 112.0 °
   K: 10 O at 2.59–3.44 Å
   Li: 4 O at 1.87–2.16 Å
   Ni: 6 O at 1.98–2.30 Å
   H: 1 O at 0.96–1.02 Å
   Se: 4 O at 1.63–1.94 Å
   O: 0 to 1 Se at 1.63–1.94 Å, 0 to 1 Li at 1.87–2.16 Å, 0 to 2 K at 2.59–3.44 Å, 0 to 2 Ni at 1.98–2.30 Å, 0 to 2 H at 0.96–1.02 Å
b) P1, 211.7 Å³ per formula unit, relative energy 82.8 kJ/mol; a = 5.491 Å, b = 5.873 Å, c = 7.543 Å, α = 96.7 °, β = 107.4 °, γ = 109.8 °
   K: 9 O at 2.65–3.41 Å
   Li: 5 O at 1.95–2.23 Å
   Ni: 5 to 6 O at 1.97–2.23 Å
   H: 1 O at 0.97–1.02 Å
   Se: 4 O at 1.63–1.84 Å
   O: 0 to 1 Se at 1.63–1.84 Å, 0 to 1 Li at 1.95–2.23 Å, 0 to 2 K at 2.65–3.41 Å, 0 to 2 Ni at 1.97–2.23 Å, 0 to 2 H at 0.97–1.02 Å
c) Cm, 217.5 Å³ per formula unit, relative energy 66.5 kJ/mol; a = 9.651 Å, b = 6.317 Å, c = 7.898 Å, β = 115.4 °
   K: 8 O at 2.68–3.17 Å
   Li: 4 O at 1.82–2.03 Å
   Ni: 6 O at 1.94–2.19 Å
   H: 1 O at 0.96–0.99 Å
   Se: 4 O at 1.62–2.13 Å
   O: 0 to 1 Se at 1.62–2.13 Å, 0 to 1 Li at 1.82–2.03 Å, 0 to 1 K at 2.68–3.17 Å, 0 to 2 Ni at 1.94–2.19 Å, 0 to 2 H at 0.96–0.99 Å
d) P1, 209.0 Å³ per formula unit, relative energy 0.0 kJ/mol; a = 5.831 Å, b = 5.834 Å, c = 7.419 Å, α = 68.8 °, β = 74.5 °, γ = 63.6 °
   K: 10 O at 2.67–3.29 Å
   Li: 4 O at 1.86–1.99 Å
   Ni: 5 to 6 O at 1.78–2.18 Å
   H: 1 O at 0.97–1.01 Å
   Se: 3 to 4 O at 1.62–1.79 Å
   O: 0 to 1 Se at 1.62–1.79 Å, 0 to 1 Li at 1.86–1.99 Å, 0 to 2 K at 2.67–3.29 Å, 0 to 1 H at 0.97–1.01 Å, 0 to 2 Ni at 1.78–2.18 Å
e) Cm, 212.4 Å³ per formula unit, relative energy 50.6 kJ/mol; a = 10.033 Å, b = 6.133 Å, c = 7.968 Å, β = 120.0 °
   K: 8 O at 2.65–3.15 Å
   Li: 4 O at 1.89–2.01 Å
   Ni: 6 O at 1.95–2.23 Å
   H: 1 O at 0.97–1.00 Å
   Se: 4 O at 1.62–2.14 Å
   O: 0 to 1 Se at 1.62–2.14 Å, 0 to 1 K at 2.65–3.15 Å, 0 to 1 Li at 1.89–2.01 Å, 0 to 2 Ni at 1.95–2.23 Å, 0 to 2 H at 0.97–1.00 Å
f) P1, 244.9 Å³ per formula unit, relative energy 124.2 kJ/mol; a = 5.530 Å, b = 6.804 Å, c = 7.323 Å, α = 101.4 °, β = 107.8 °, γ = 102.9 °
   K: 8 O at 2.71–3.28 Å
   Li: 4 O at 1.94–2.19 Å
   Ni: 5 O at 1.83–2.07 Å
   H: 1 O at 0.98–1.02 Å
   Se: 3 to 4 O at 1.62–1.72 Å
   O: 0 to 1 Se at 1.62–1.72 Å, 0 to 2 K at 2.71–3.28 Å, 0 to 1 Li at 1.94–2.19 Å, 0 to 2 Ni at 1.83–2.07 Å, 0 to 2 H at 0.98–1.02 Å

# Relaxed crystal structures (±4 kJ/mol per atom)

KTi5Se8
Space group C2/m (No. 12), 28 atoms in the conventional cell
Cell: a = 18.750 Å, b = 3.578 Å, c = 9.042 Å, β = 104.32 °
K ×2 at 0.5000 0.0000 0.5000; neighbours 10 Se at 3.40–3.51 Å
Ti ×2 at 0.0000 0.0000 0.0000; neighbours 6 Se at 2.56–2.59 Å
Ti ×4 at 0.1522 0.5000 0.9938; neighbours 6 Se at 2.49–2.70 Å
Ti ×4 at 0.2080 0.5000 0.3480; neighbours 6 Se at 2.50–2.64 Å
Se ×4 at 0.0729 0.5000 0.1781; neighbours 4 Ti at 2.49–2.62 Å, 1 K at 3.51 Å
Se ×4 at 0.0855 0.0000 0.8139; neighbours 3 Ti at 2.53–2.59 Å, 2 K at 3.40 Å
Se ×4 at 0.1608 0.0000 0.5012; neighbours 3 Ti at 2.50–2.55 Å, 2 K at 3.50 Å
Se ×4 at 0.2413 0.0000 0.1602; neighbours 5 Ti at 2.64–2.70 Å
Volume 293.9 Å³ per formula unit, formation energy -1861 kJ/mol

---

KTlSe2
Space group I4/mcm (No. 140), 16 atoms in the conventional cell
Cell: a = 7.968 Å, c = 7.006 Å
K ×4 at 0.0000 0.0000 0.2500; neighbours 8 Se at 3.41 Å
Tl ×4 at 0.0000 0.5000 0.2500; neighbours 4 Se at 2.66 Å
Se ×8 at 0.6781 0.1781 0.5000; neighbours 2 Tl at 2.66 Å, 4 K at 3.41 Å
Volume 111.2 Å³ per formula unit, formation energy -305 kJ/mol
Same arrangement of atoms: TlInSe2, NaAlSe2, Hf2SiH

---

KU2Se6
Space group Immm (No. 71), 18 atoms in the conventional cell
Cell: a = 4.053 Å, b = 5.468 Å, c = 21.643 Å
K ×2 at 0.5000 0.0000 0.5000; neighbours 8 Se at 3.34 Å
U ×4 at 0.0000 0.0000 0.8217; neighbours 8 Se at 2.88–2.93 Å
Se ×4 at 0.0000 0.5000 0.7729; neighbours 4 U at 2.88–2.93 Å
Se ×8 at 0.0000 0.7490 0.6048; neighbours 2 Se at 2.72–2.75 Å, 2 U at 2.91 Å, 2 K at 3.34 Å
Volume 239.8 Å³ per formula unit, formation energy -1197 kJ/mol